Relaxed crystal structures (calculated, from a machine-learned potential, ±0.03 eV/atom)

BaFeSi4O10
Space group P2_12_12 (No. 18), 32 atoms in the conventional cell
Cell: a = 7.376 Å, b = 7.528 Å, c = 8.014 Å
Ba ×2 at 0.5000 0.5000 0.9755; neighbours 10 O at 2.72–3.22 Å
Fe ×2 at 0.5000 0.0000 0.1883; neighbours 4 O at 1.94–2.04 Å
Si ×4 at 0.2570 0.1852 0.7068; neighbours 4 O at 1.59–1.63 Å
Si ×4 at 0.6851 0.2193 0.6718; neighbours 4 O at 1.58–1.63 Å
O ×4 at 0.1506 0.2773 0.8561; neighbours 1 Si at 1.59 Å, 1 Fe at 2.04 Å, 2 Ba at 2.72–3.22 Å
O ×4 at 0.2253 0.6260 0.7755; neighbours 1 Si at 1.58 Å, 1 Fe at 1.94 Å, 1 Ba at 2.75 Å
O ×4 at 0.2233 0.9711 0.7204; neighbours 2 Si at 1.63 Å, 1 Ba at 2.95 Å
O ×4 at 0.8091 0.7419 0.5279; neighbours 2 Si at 1.61 Å
O ×4 at 0.5270 0.7814 0.7283; neighbours 2 Si at 1.62 Å, 1 Ba at 2.91 Å
Volume 222.5 Å³ per formula unit, formation energy -3.040 eV/atom

BaFeSi4O10
Space group P4/ncc (No. 130), 64 atoms in the conventional cell, origin choice 2
Cell: a = 7.523 Å, c = 16.045 Å
Ba ×4 at 0.2500 0.7500 0.5000; neighbours 12 O at 2.72–3.52 Å
Fe ×4 at 0.2500 0.2500 0.5911; neighbours 4 O at 1.98 Å
Si ×16 at 0.9342 0.5179 0.6539; neighbours 4 O at 1.58–1.63 Å
O ×16 at 0.0247 0.3870 0.5894; neighbours 1 Si at 1.58 Å, 1 Fe at 1.98 Å, 2 Ba at 2.72–3.52 Å
O ×16 at 0.0030 0.2788 0.3638; neighbours 2 Si at 1.63 Å, 1 Ba at 2.91 Å
O ×8 at 0.4720 0.9720 0.2500; neighbours 2 Si at 1.61 Å
Volume 227.0 Å³ per formula unit, formation energy -3.040 eV/atom